## Crystal structures (calculated, machine-learned potential, ±3 kJ/mol per atom)

PbS
Space group P1 (No. 1), 8 atoms in the conventional cell
Cell: a = 3.893 Å, b = 7.138 Å, c = 7.468 Å, α = 90.28 °, β = 104.33 °, γ = 90.36 °
Pb ×1 at 0.4640 0.5087 0.2239; neighbours 7 S at 2.77–3.51 Å
Pb ×1 at 0.7316 0.4424 0.7272; neighbours 7 S at 2.77–3.49 Å
Pb ×1 at 0.4694 0.0065 0.2359; neighbours 5 S at 2.71–3.34 Å
Pb ×1 at 0.7356 0.9446 0.7151; neighbours 5 S at 2.71–3.35 Å
S ×1 at 0.8676 0.7083 0.0072; neighbours 6 Pb at 2.71–3.34 Å
S ×1 at 0.3324 0.2427 0.9438; neighbours 6 Pb at 2.71–3.35 Å
S ×1 at 0.0507 0.2305 0.3929; neighbours 6 Pb at 2.75–3.49 Å
S ×1 at 0.1530 0.7206 0.5582; neighbours 6 Pb at 2.74–3.51 Å
Volume 50.3 Å³ per formula unit, formation energy -80 kJ/mol

---

PbS
Space group Cmcm (No. 63), 8 atoms in the conventional cell
Cell: a = 4.104 Å, b = 11.514 Å, c = 4.240 Å
Pb ×4 at 0.5000 0.6272 0.2500; neighbours 5 S at 2.66–2.96 Å
S ×4 at 0.5000 0.8578 0.2500; neighbours 5 Pb at 2.66–2.96 Å
Volume 50.1 Å³ per formula unit, formation energy -93 kJ/mol

* * *

## Crystal structures (±0.03 eV/atom)

PbS2
Space group P-3m1 (No. 164), 3 atoms in the conventional cell
Cell: a = 3.788 Å, c = 5.652 Å
Pb ×1 at 0.0000 0.0000 0.5000
S ×2 at 0.3333 0.6667 0.7684
Volume 70.2 Å³ per formula unit, formation energy 0.026 eV/atom
Same arrangement of atoms: ZrS2, TiCl2, YbI2, CaI2

PbS
Space group P3m1 (No. 156), 2 atoms in the conventional cell
Cell: a = 3.950 Å, c = 3.995 Å
Pb ×1 at 0.3333 0.6667 0.0586
S ×1 at 0.6667 0.3333 0.4414
Volume 54.0 Å³ per formula unit, formation energy −0.401 eV/atom

PbS2
Space group I4/mcm (No. 140), 12 atoms in the conventional cell
Cell: a = 6.080 Å, c = 7.431 Å
Pb ×4 at 0.5000 0.5000 0.2500
S ×8 at 0.6210 0.1210 0.0000
Volume 68.7 Å³ per formula unit, formation energy −0.307 eV/atom

PbS
Space group P6_3/mmc (No. 194), 4 atoms in the conventional cell
Cell: a = 4.053 Å, c = 7.288 Å
Pb ×2 at 0.0000 0.0000 0.5000
S ×2 at 0.3333 0.6667 0.2500
Volume 51.8 Å³ per formula unit, formation energy −0.430 eV/atom
Same arrangement of atoms: ZnO, ZrN, AgN, CdN